# Crystal structures (computed, machine-learned potential, ±5 kJ/mol per atom)

Li2Cu7F16
Space group P-1 (No. 2), 25 atoms in the conventional cell
Cell: a = 6.158 Å, b = 6.616 Å, c = 8.648 Å, α = 67.88 °, β = 89.42 °, γ = 63.27 °
Li ×2 at 0.5703 0.7852 0.9755; neighbours 4 F at 1.84–1.99 Å
Cu ×2 at 0.2319 0.2857 0.6432; neighbours 6 F at 1.85–2.23 Å
Cu ×2 at 0.5273 0.5710 0.6718; neighbours 5 F at 1.91–2.08 Å
Cu ×2 at 0.1159 0.1243 0.3441; neighbours 5 F at 1.85–2.12 Å
Cu ×1 at 0.0000 0.0000 0.0000; neighbours 6 F at 1.85–2.35 Å
F ×2 at 0.6252 0.7675 0.7708; neighbours 1 Li at 1.84 Å, 2 Cu at 2.08–2.12 Å
F ×2 at 0.1629 0.4904 0.4053; neighbours 3 Cu at 1.91–2.14 Å
F ×2 at 0.6674 0.2889 0.8870; neighbours 2 Cu at 1.91–1.98 Å, 1 Li at 1.99 Å
F ×2 at 0.2912 0.1164 0.8770; neighbours 2 Cu at 1.85–2.35 Å, 2 Li at 1.93–1.98 Å
F ×2 at 0.4024 0.7746 0.4282; neighbours 3 Cu at 1.95–2.23 Å
F ×2 at 0.1590 0.0667 0.5747; neighbours 2 Cu at 1.88–1.97 Å
F ×2 at 0.0192 0.1615 0.1291; neighbours 2 Cu at 1.85 Å
F ×2 at 0.2160 0.5710 0.6952; neighbours 3 Cu at 1.93–2.06 Å
Volume 286.1 Å³ per formula unit, formation energy -4838 kJ/mol

---

CrF5
Space group Pbcm (No. 57), 24 atoms in the conventional cell
Cell: a = 7.625 Å, b = 7.526 Å, c = 5.486 Å
Cr ×4 at 0.2429 0.5879 0.2500; neighbours 6 F at 1.69–1.95 Å
F ×4 at 0.9693 0.4766 0.7500; neighbours 1 Cr at 1.69 Å
F ×4 at 0.5807 0.2243 0.2500; neighbours 1 Cr at 1.69 Å
F ×4 at 0.8433 0.2500 0.0000; neighbours 2 Cr at 1.95 Å
F ×8 at 0.3134 0.4484 0.0255; neighbours 1 Cr at 1.70 Å
Volume 78.7 Å³ per formula unit, formation energy -1210 kJ/mol

---

Sr5Bi3
Space group Pnma (No. 62), 32 atoms in the conventional cell
Cell: a = 13.438 Å, b = 10.155 Å, c = 8.824 Å
Sr ×8 at 0.0797 0.0407 0.8104; neighbours 5 Bi at 3.23–4.04 Å, 9 Sr at 3.85–4.55 Å
Sr ×4 at 0.2261 0.2500 0.1790; neighbours 6 Bi at 3.36–4.09 Å, 8 Sr at 3.91–4.73 Å
Sr ×4 at 0.0041 0.2500 0.4649; neighbours 5 Bi at 3.43–3.49 Å, 8 Sr at 3.85–4.38 Å
Sr ×4 at 0.2956 0.2500 0.6534; neighbours 5 Bi at 3.27–3.66 Å, 10 Sr at 3.85–4.73 Å
Bi ×4 at 0.4854 0.2500 0.4223; neighbours 8 Sr at 3.23–4.09 Å
Bi ×8 at 0.3287 0.0105 0.9385; neighbours 9 Sr at 3.48–4.04 Å
Volume 301.0 Å³ per formula unit, formation energy -792 kJ/mol

---

Rb2CuBr3
Space group Pnma (No. 62), 24 atoms in the conventional cell
Cell: a = 12.966 Å, b = 4.364 Å, c = 13.504 Å
Rb ×4 at 0.4868 0.2500 0.1750; neighbours 7 Br at 3.37–3.44 Å
Rb ×4 at 0.3258 0.2500 0.5230; neighbours 8 Br at 3.41–4.33 Å
Cu ×4 at 0.2561 0.7500 0.3087; neighbours 4 Br at 2.46–2.54 Å
Br ×4 at 0.7254 0.2500 0.2831; neighbours 2 Cu at 2.54 Å, 5 Rb at 3.42–4.33 Å
Br ×4 at 0.9383 0.7500 0.1381; neighbours 1 Cu at 2.47 Å, 5 Rb at 3.40–3.43 Å
Br ×4 at 0.8637 0.2500 0.5499; neighbours 1 Cu at 2.46 Å, 5 Rb at 3.37–3.43 Å
Volume 191.0 Å³ per formula unit, formation energy -886 kJ/mol